Relaxed crystal structures (calculated, ±1.2 kcal/mol per atom)

### Ta3Ge
Space group I-4 (No. 82), 32 atoms in the conventional cell
Cell: a = 10.332 Å, c = 5.147 Å
Ta ×8 at 0.3558 0.0160 0.4887; neighbours 4 Ge at 2.62–2.68 Å, 12 Ta at 2.88–4.24 Å
Ta ×8 at 0.6889 0.7150 0.7583; neighbours 3 Ge at 2.61–2.91 Å, 11 Ta at 2.88–3.68 Å
Ta ×8 at 0.4161 0.4005 0.2298; neighbours 2 Ge at 2.62–2.72 Å, 13 Ta at 2.69–4.24 Å
Ge ×8 at 0.7090 0.9723 0.9852; neighbours 9 Ta at 2.61–2.91 Å
Volume 68.7 Å³ per formula unit, formation energy -33 kcal/mol

### Ta5Ge3
Space group I4/mcm (No. 140), 32 atoms in the conventional cell
Cell: a = 10.080 Å, c = 5.148 Å
Ta ×16 at 0.5745 0.2771 0.0000; neighbours 6 Ge at 2.67–2.95 Å, 9 Ta at 2.89–3.35 Å
Ta ×4 at 0.5000 0.0000 0.7500; neighbours 10 Ta at 2.57–3.17 Å, 4 Ge at 2.70 Å
Ge ×8 at 0.6665 0.8335 0.0000; neighbours 10 Ta at 2.67–2.95 Å
Ge ×4 at 0.5000 0.5000 0.2500; neighbours 2 Ge at 2.57 Å, 8 Ta at 2.70 Å
Volume 130.8 Å³ per formula unit, formation energy -87 kcal/mol

### Ta3Ge
Space group P4_2/n (No. 86), 32 atoms in the conventional cell, origin choice 2
Cell: a = 10.253 Å, c = 5.219 Å
Ta ×8 at 0.7314 0.6016 0.0284; neighbours 4 Ge at 2.60–2.70 Å, 12 Ta at 2.88–4.09 Å
Ta ×8 at 0.1502 0.8350 0.2186; neighbours 2 Ge at 2.62–2.67 Å, 13 Ta at 2.69–4.09 Å
Ta ×8 at 0.5371 0.4372 0.2633; neighbours 3 Ge at 2.60–2.85 Å, 11 Ta at 2.88–3.63 Å
Ge ×8 at 0.2799 0.4540 0.4673; neighbours 9 Ta at 2.60–2.85 Å
Volume 68.6 Å³ per formula unit, formation energy -35 kcal/mol